Relaxed crystal structures (computed, from a machine-learned potential, ±1.2 kcal/mol per atom)

### RbMg14GaO16
Space group Pm (No. 6), 32 atoms in the conventional cell
Cell: a = 4.292 Å, b = 8.554 Å, c = 8.633 Å, β = 90.02 °
Rb ×1 at 0.9991 0.5000 0.9663; neighbours 10 O at 2.23–3.52 Å
Mg ×1 at 0.0001 0.0000 0.0044; neighbours 6 O at 1.90–2.26 Å
Mg ×1 at 0.9997 0.0000 0.4991; neighbours 6 O at 2.06–2.15 Å
Mg ×1 at 0.4993 0.5000 0.7316; neighbours 5 O at 2.05–2.18 Å
Mg ×1 at 0.4988 0.5000 0.2556; neighbours 6 O at 1.88–2.18 Å
Mg ×1 at 0.5003 0.0000 0.7562; neighbours 6 O at 2.11–2.20 Å
Mg ×1 at 0.5000 0.0000 0.2509; neighbours 6 O at 2.10–2.20 Å
Mg ×2 at 0.5000 0.2488 0.0099; neighbours 6 O at 2.13–2.23 Å
Mg ×2 at 0.4994 0.2443 0.4979; neighbours 6 O at 2.08–2.19 Å
Mg ×2 at 0.0004 0.2415 0.7487; neighbours 6 O at 2.07–2.26 Å
Mg ×2 at 0.0001 0.2447 0.2475; neighbours 6 O at 2.10–2.20 Å
Ga ×1 at 0.9937 0.5000 0.4881; neighbours 6 O at 1.80–2.19 Å
O ×2 at 0.0003 0.2216 0.0048; neighbours 5 Mg at 1.90–2.22 Å, 1 Rb at 2.40 Å
O ×2 at 0.9999 0.2510 0.4989; neighbours 1 Ga at 2.13 Å, 5 Mg at 2.14–2.17 Å
O ×2 at 0.5006 0.2575 0.7515; neighbours 6 Mg at 2.08–2.23 Å, 2 Rb at 3.51 Å
O ×2 at 0.5001 0.2453 0.2573; neighbours 6 Mg at 2.08–2.18 Å
O ×1 at 0.4992 0.5000 0.0373; neighbours 3 Mg at 1.88–2.16 Å, 2 Rb at 2.23 Å
O ×1 at 0.5041 0.5000 0.4941; neighbours 4 Mg at 2.05–2.19 Å, 2 Ga at 2.10–2.19 Å
O ×1 at 0.5002 0.0000 0.0008; neighbours 6 Mg at 2.11–2.16 Å
O ×1 at 0.4998 0.0000 0.5063; neighbours 6 Mg at 2.09–2.20 Å
O ×1 at 0.0028 0.5000 0.6960; neighbours 1 Ga at 1.80 Å, 4 Mg at 2.15–2.26 Å, 1 Rb at 2.33 Å
O ×1 at 0.0012 0.5000 0.2777; neighbours 1 Ga at 1.82 Å, 4 Mg at 2.14–2.20 Å, 1 Rb at 2.69 Å
O ×1 at 0.0003 0.0000 0.7425; neighbours 6 Mg at 2.07–2.26 Å
O ×1 at 0.0000 0.0000 0.2604; neighbours 6 Mg at 2.06–2.21 Å
Volume 316.9 Å³ per formula unit, formation energy -2066 kcal/mol

### RbMg6GaO8
Space group Pmm2 (No. 25), 16 atoms in the conventional cell
Cell: a = 4.061 Å, b = 7.364 Å, c = 6.620 Å
Rb ×1 at 0.0000 0.5000 0.8665; neighbours 5 O at 2.60–2.75 Å
Mg ×1 at 0.0000 0.0000 0.9242; neighbours 5 O at 1.95–2.17 Å
Mg ×1 at 0.5000 0.0000 0.6075; neighbours 5 O at 2.00–2.11 Å
Mg ×2 at 0.5000 0.2240 0.1065; neighbours 5 O at 2.03–2.18 Å
Mg ×2 at 0.0000 0.2274 0.4119; neighbours 5 O at 1.97–2.07 Å
Ga ×1 at 0.5000 0.5000 0.3876; neighbours 5 O at 1.83–2.09 Å
O ×2 at 0.0000 0.2014 0.1161; neighbours 4 Mg at 1.95–2.04 Å, 1 Rb at 2.75 Å
O ×2 at 0.5000 0.2404 0.4347; neighbours 1 Ga at 1.94 Å, 4 Mg at 2.04–2.18 Å
O ×1 at 0.5000 0.5000 0.1114; neighbours 1 Ga at 1.83 Å, 2 Mg at 2.03 Å, 2 Rb at 2.60 Å
O ×1 at 0.5000 0.0000 0.9090; neighbours 5 Mg at 2.00–2.10 Å
O ×1 at 0.0000 0.5000 0.4609; neighbours 2 Mg at 2.03 Å, 2 Ga at 2.09 Å, 1 Rb at 2.68 Å
O ×1 at 0.0000 0.0000 0.5970; neighbours 5 Mg at 2.03–2.17 Å
Volume 198.0 Å³ per formula unit, formation energy -983 kcal/mol

### Sr2MgGaSbO6
Space group P1 (No. 1), 11 atoms in the conventional cell
Cell: a = 5.412 Å, b = 6.036 Å, c = 6.148 Å, α = 104.63 °, β = 107.20 °, γ = 107.71 °
Sr ×1 at 0.1924 0.8026 0.4435; neighbours 6 O at 2.48–2.62 Å
Sr ×1 at 0.8692 0.2528 0.5819; neighbours 6 O at 2.37–3.05 Å
Mg ×1 at 0.5157 0.9849 0.9889; neighbours 6 O at 2.01–2.35 Å
Ga ×1 at 0.9594 0.8798 0.9443; neighbours 4 O at 1.82–1.93 Å
Sb ×1 at 0.4745 0.4543 0.1370; neighbours 4 O at 1.94–2.30 Å
O ×1 at 0.3156 0.0934 0.2123; neighbours 1 Ga at 1.90 Å, 1 Mg at 2.08 Å, 1 Sb at 2.30 Å, 2 Sr at 2.58–2.86 Å
O ×1 at 0.3181 0.2198 0.7993; neighbours 1 Sb at 1.94 Å, 1 Mg at 2.35 Å, 2 Sr at 2.50–2.62 Å
O ×1 at 0.7506 0.8045 0.1414; neighbours 1 Ga at 1.93 Å, 1 Mg at 2.08 Å, 1 Sb at 2.17 Å, 2 Sr at 2.56–3.05 Å
O ×1 at 0.6868 0.9393 0.7406; neighbours 1 Ga at 1.82 Å, 1 Mg at 2.01 Å, 2 Sr at 2.42–2.49 Å
O ×1 at 0.8044 0.3747 0.2201; neighbours 1 Sb at 1.95 Å, 1 Mg at 2.18 Å, 2 Sr at 2.48 Å
O ×1 at 0.1133 0.6939 0.7907; neighbours 1 Ga at 1.83 Å, 1 Mg at 2.08 Å, 2 Sr at 2.37–2.50 Å
Volume 169.3 Å³ per formula unit, formation energy -633 kcal/mol

### MgGa4Ti2O10
Space group Amm2 (No. 38), 34 atoms in the conventional cell
Cell: a = 9.942 Å, b = 3.615 Å, c = 10.292 Å
Mg ×2 at 0.0000 0.0000 0.5041; neighbours 7 O at 2.08–2.42 Å
Ti ×2 at 0.5000 0.5000 0.7000; neighbours 6 O at 1.97–2.20 Å
Ti ×2 at 0.0000 0.0000 0.7998; neighbours 6 O at 1.84–2.12 Å
Ga ×4 at 0.2045 0.5000 0.6389; neighbours 5 O at 1.86–2.06 Å
Ga ×4 at 0.6822 0.0000 0.8835; neighbours 5 O at 1.84–2.03 Å
O ×4 at 0.6295 0.5000 0.5549; neighbours 2 Ga at 1.84–1.86 Å, 1 Ti at 1.97 Å
O ×4 at 0.8548 0.0000 0.6496; neighbours 2 Ga at 1.90 Å, 1 Mg at 2.08 Å, 1 Ti at 2.12 Å
O ×2 at 0.0000 0.5000 0.7689; neighbours 2 Ti at 1.84 Å, 1 Mg at 2.42 Å
O ×2 at 0.5000 0.0000 0.7936; neighbours 2 Ga at 2.03 Å, 2 Ti at 2.05 Å
O ×4 at 0.6927 0.5000 0.8056; neighbours 3 Ga at 1.98–2.00 Å, 1 Ti at 2.20 Å
O ×4 at 0.1309 0.0000 0.9523; neighbours 2 Ga at 1.99–2.06 Å, 1 Ti at 2.04 Å, 2 Mg at 2.29 Å
Volume 185.0 Å³ per formula unit, formation energy -977 kcal/mol

### MgGa4Ti2O10
Space group P1 (No. 1), 17 atoms in the conventional cell
Cell: a = 5.068 Å, b = 5.439 Å, c = 7.614 Å, α = 108.94 °, β = 91.75 °, γ = 117.61 °
Mg ×1 at 0.8892 0.6924 0.0995; neighbours 6 O at 1.99–2.14 Å
Ti ×1 at 0.0616 0.0535 0.5150; neighbours 6 O at 1.90–2.20 Å
Ti ×1 at 0.1260 0.1628 0.9811; neighbours 6 O at 1.91–2.37 Å
Ga ×1 at 0.3088 0.5550 0.3986; neighbours 6 O at 1.87–2.14 Å
Ga ×1 at 0.4696 0.8561 0.8077; neighbours 6 O at 1.92–2.12 Å
Ga ×1 at 0.6506 0.2428 0.2464; neighbours 5 O at 1.86–2.13 Å
Ga ×1 at 0.7207 0.3596 0.6973; neighbours 6 O at 1.94–2.11 Å
O ×1 at 0.3284 0.9216 0.0402; neighbours 2 Ga at 1.90–1.92 Å, 1 Mg at 2.14 Å, 1 Ti at 2.14 Å
O ×1 at 0.6362 0.9181 0.5697; neighbours 3 Ga at 1.87–2.10 Å, 1 Ti at 2.04 Å
O ×1 at 0.0142 0.6497 0.3336; neighbours 2 Ga at 1.89–1.98 Å, 1 Mg at 1.99 Å, 1 Ti at 2.08 Å
O ×1 at 0.9457 0.1168 0.2586; neighbours 2 Ga at 1.92–2.09 Å, 1 Mg at 2.10 Å, 2 Ti at 2.20–2.37 Å
O ×1 at 0.7530 0.7329 0.8621; neighbours 2 Ga at 1.93 Å, 1 Mg at 2.03 Å, 1 Ti at 2.07 Å
O ×1 at 0.1218 0.4869 0.6360; neighbours 3 Ga at 1.93–2.13 Å, 1 Ti at 2.10 Å
O ×1 at 0.4932 0.3035 0.4641; neighbours 3 Ga at 1.86–2.14 Å, 1 Ti at 2.10 Å
O ×1 at 0.4701 0.4890 0.1740; neighbours 1 Ti at 1.91 Å, 2 Ga at 1.92–2.13 Å, 1 Mg at 2.09 Å
O ×1 at 0.8268 0.2877 0.9249; neighbours 2 Ga at 2.01–2.05 Å, 1 Ti at 2.01 Å, 1 Mg at 2.04 Å
O ×1 at 0.2840 0.1004 0.7411; neighbours 2 Ti at 1.90–2.01 Å, 2 Ga at 2.11 Å
Volume 171.8 Å³ per formula unit, formation energy -1002 kcal/mol

### MgGa4W2O12
Space group P-4 (No. 81), 19 atoms in the conventional cell
Cell: a = 4.661 Å, c = 9.049 Å
Mg ×1 at 0.0000 0.0000 0.0000; neighbours 4 O at 1.86 Å
Ga ×2 at 0.5000 0.0000 0.0949; neighbours 6 O at 1.92–2.06 Å
Ga ×2 at 0.5000 0.0000 0.4154; neighbours 6 O at 1.98–2.04 Å
W ×2 at 0.5000 0.0000 0.7404; neighbours 6 O at 1.92–2.06 Å
O ×4 at 0.6927 0.1986 0.9179; neighbours 1 Mg at 1.86 Å, 2 Ga at 2.01–2.06 Å, 1 W at 2.06 Å
O ×4 at 0.6916 0.1964 0.5823; neighbours 1 W at 1.92 Å, 2 Ga at 1.98–2.02 Å
O ×4 at 0.7110 0.1965 0.2464; neighbours 2 Ga at 1.92–2.04 Å, 1 W at 1.96 Å
Volume 196.6 Å³ per formula unit, formation energy -924 kcal/mol

### MgGa4W2O12
Space group Amm2 (No. 38), 38 atoms in the conventional cell
Cell: a = 9.093 Å, b = 6.155 Å, c = 8.205 Å
Mg ×2 at 0.0000 0.5000 0.7908; neighbours 4 O at 1.85–1.95 Å
Ga ×4 at 0.3359 0.5000 0.5789; neighbours 4 O at 1.80–1.93 Å
Ga ×4 at 0.1755 0.5000 0.0635; neighbours 5 O at 1.82–2.07 Å
W ×2 at 0.0000 0.5000 0.4408; neighbours 6 O at 1.86–2.04 Å
W ×2 at 0.5000 0.5000 0.0425; neighbours 6 O at 1.70–2.77 Å
O ×4 at 0.1437 0.5000 0.6319; neighbours 1 Ga at 1.80 Å, 1 Mg at 1.85 Å, 1 W at 2.04 Å
O ×2 at 0.5000 0.5000 0.7049; neighbours 2 Ga at 1.82 Å, 1 W at 2.77 Å
O ×4 at 0.0000 0.3148 0.9829; neighbours 1 Mg at 1.95 Å, 1 W at 1.97 Å, 2 Ga at 2.07 Å
O ×8 at 0.3297 0.2966 0.0027; neighbours 2 Ga at 1.93 Å, 1 W at 2.02 Å
O ×2 at 0.5000 0.5000 0.2496; neighbours 1 W at 1.70 Å
O ×4 at 0.1467 0.5000 0.2828; neighbours 1 Ga at 1.82 Å, 1 W at 1.86 Å
Volume 229.6 Å³ per formula unit, formation energy -893 kcal/mol

### Mg2GaPb
Space group Amm2 (No. 38), 8 atoms in the conventional cell
Cell: a = 3.307 Å, b = 8.282 Å, c = 6.465 Å
Mg ×4 at 0.0000 0.7486 0.1253; neighbours 4 Ga at 3.10 Å, 4 Pb at 3.10 Å, 4 Mg at 3.23–3.31 Å
Ga ×2 at 0.5000 0.5000 0.3758; neighbours 8 Mg at 3.10 Å, 2 Pb at 3.22–3.25 Å
Pb ×2 at 0.5000 0.5000 0.8734; neighbours 8 Mg at 3.10 Å, 2 Ga at 3.22–3.25 Å, 2 Pb at 3.31 Å
Volume 88.5 Å³ per formula unit, formation energy -6 kcal/mol